## Crystal structures (computed, ±5 kJ/mol per atom)

MnSi
Space group P2_13 (No. 198), 8 atoms in the conventional cell
Cell: a = 4.524 Å
Mn ×4 at 0.8637 0.6363 0.3637; neighbours 7 Si at 2.28–2.53 Å, 6 Mn at 2.77 Å
Si ×4 at 0.1546 0.3454 0.6546; neighbours 7 Mn at 2.28–2.53 Å
Volume 23.1 Å³ per formula unit, formation energy -73 kJ/mol
Same arrangement of atoms: BeAu, AgHg, CrGe, RuGe

NaHF2
Space group C2 (No. 5), 8 atoms in the conventional cell
Cell: a = 4.939 Å, b = 5.668 Å, c = 3.141 Å, β = 100.32 °
Na ×2 at 0.5000 0.2409 0.5000; neighbours 6 F at 2.26–2.44 Å
H ×2 at 0.5000 0.6005 0.0000
F ×4 at 0.2079 0.0841 0.9014; neighbours 3 Na at 2.26–2.44 Å
Volume 43.2 Å³ per formula unit, formation energy -904 kJ/mol

KNdTe2
Space group R-3m (No. 166), 12 atoms in the conventional cell
Cell: a = 4.545 Å, c = 24.256 Å
K ×3 at 0.6667 0.3333 0.8333; neighbours 6 Te at 3.49 Å, 6 K at 4.55 Å, 6 Nd at 4.82 Å
Nd ×3 at 0.0000 0.0000 0.0000; neighbours 6 Te at 3.15 Å, 6 Nd at 4.55 Å, 6 K at 4.82 Å
Te ×6 at 0.0000 0.0000 0.7387; neighbours 3 Nd at 3.15 Å, 3 K at 3.49 Å
Volume 144.7 Å³ per formula unit, formation energy -632 kJ/mol